## Crystal structures (calculated, ±0.03 eV per atom)

LiSr4Cu3Mn2S4O4
Space group C2 (No. 5), 36 atoms in the conventional cell
Cell: a = 5.822 Å, b = 17.454 Å, c = 5.813 Å, β = 93.38 °
Sr ×4 at 0.7139 0.6634 0.7867; neighbours 4 O at 2.40–2.64 Å, 4 S at 3.13–3.59 Å
Sr ×4 at 0.7639 0.3518 0.2336; neighbours 4 O at 2.60–3.17 Å, 5 S at 3.08–3.79 Å
Li ×2 at 0.0000 0.6234 0.5000; neighbours 1 O at 1.75 Å, 2 S at 2.24 Å
Mn ×4 at 0.2623 0.2633 0.2631; neighbours 4 O at 2.02–2.13 Å, 1 S at 2.66 Å
Cu ×2 at 0.5000 0.5009 0.5000; neighbours 4 S at 2.39–2.43 Å
Cu ×2 at 0.5000 0.4962 0.0000; neighbours 4 S at 2.34–2.55 Å
Cu ×2 at 0.0000 0.4872 0.5000; neighbours 4 S at 2.45–2.47 Å
S ×4 at 0.7418 0.4158 0.7394; neighbours 3 Cu at 2.43–2.55 Å, 1 Mn at 2.66 Å, 4 Sr at 3.08–3.16 Å
S ×4 at 0.7426 0.5686 0.2513; neighbours 1 Li at 2.24 Å, 3 Cu at 2.34–2.47 Å, 5 Sr at 3.13–3.79 Å
O ×2 at 0.0000 0.7238 0.5000; neighbours 1 Li at 1.75 Å, 2 Mn at 2.02 Å, 4 Sr at 2.64–3.17 Å
O ×2 at 0.0000 0.2538 0.0000; neighbours 2 Mn at 2.10 Å, 4 Sr at 2.40–2.62 Å
O ×2 at 0.0000 0.2565 0.5000; neighbours 2 Mn at 2.12 Å, 4 Sr at 2.59–2.61 Å
O ×2 at 0.5000 0.2560 0.0000; neighbours 2 Mn at 2.13 Å, 4 Sr at 2.58 Å
Volume 294.8 Å³ per formula unit, formation energy -32.19 eV per formula unit

LiSr4Cu3Mn2S4O4
Space group C222 (No. 21), 36 atoms in the conventional cell
Cell: a = 5.742 Å, b = 17.427 Å, c = 5.742 Å
Sr ×8 at 0.7481 0.6576 0.7482; neighbours 4 O at 2.58–2.61 Å, 4 S at 3.19–3.20 Å
Li ×2 at 0.0000 0.5000 0.0000; neighbours 4 S at 2.43 Å
Mn ×4 at 0.2500 0.2500 0.2494; neighbours 4 O at 2.03 Å, 2 S at 3.01 Å
Cu ×2 at 0.5000 0.5000 0.5000; neighbours 4 S at 2.44 Å
Cu ×2 at 0.5000 0.5000 0.0000; neighbours 4 S at 2.44 Å
Cu ×2 at 0.0000 0.5000 0.5000; neighbours 4 S at 2.44 Å
S ×8 at 0.7502 0.4227 0.7502; neighbours 1 Li at 2.43 Å, 3 Cu at 2.44 Å, 1 Mn at 3.01 Å, 4 Sr at 3.19–3.20 Å
O ×4 at 0.0000 0.7492 0.5000; neighbours 2 Mn at 2.03 Å, 4 Sr at 2.58 Å
O ×4 at 0.5000 0.7495 0.0000; neighbours 2 Mn at 2.03 Å, 4 Sr at 2.59–2.61 Å
Volume 287.3 Å³ per formula unit, formation energy -34.33 eV per formula unit

Li4Cu2Mn3Sb3O16
Space group P1 (No. 1), 28 atoms in the conventional cell
Cell: a = 5.927 Å, b = 6.062 Å, c = 9.620 Å, α = 92.06 °, β = 91.19 °, γ = 118.79 °
Li ×1 at 0.3387 0.6616 0.1256; neighbours 4 O at 1.91–2.17 Å
Li ×1 at 0.0318 0.0819 0.0187; neighbours 4 O at 1.77–2.13 Å
Li ×1 at 0.0196 0.9950 0.4934; neighbours 4 O at 1.77–1.93 Å
Li ×1 at 0.6583 0.3485 0.6001; neighbours 4 O at 1.95–2.11 Å
Mn ×1 at 0.1604 0.3566 0.7828; neighbours 6 O at 1.89–2.23 Å
Mn ×1 at 0.3432 0.1473 0.2872; neighbours 6 O at 1.89–2.26 Å
Mn ×1 at 0.8287 0.1421 0.2863; neighbours 6 O at 1.87–2.19 Å
Cu ×1 at 0.3237 0.6290 0.4861; neighbours 4 O at 1.91–2.20 Å
Cu ×1 at 0.6601 0.3191 0.0153; neighbours 5 O at 1.95–2.35 Å
Sb ×1 at 0.1619 0.8507 0.7877; neighbours 6 O at 1.95–2.00 Å
Sb ×1 at 0.6573 0.8505 0.7845; neighbours 6 O at 1.97–1.99 Å
Sb ×1 at 0.8351 0.6393 0.2803; neighbours 6 O at 1.98–2.01 Å
O ×1 at 0.1493 0.7910 0.4039; neighbours 1 Cu at 1.91 Å, 1 Li at 1.93 Å, 1 Sb at 1.98 Å, 1 Mn at 2.25 Å
O ×1 at 0.4679 0.9781 0.6686; neighbours 2 Sb at 1.99 Å, 1 Li at 2.11 Å
O ×1 at 0.3538 0.7248 0.9045; neighbours 2 Sb at 1.99 Å, 1 Li at 2.17 Å, 1 Mn at 2.23 Å
O ×1 at 0.9733 0.9850 0.6751; neighbours 1 Li at 1.77 Å, 2 Sb at 1.99 Å, 1 Mn at 2.18 Å
O ×1 at 0.0206 0.9553 0.1823; neighbours 1 Li at 1.77 Å, 2 Mn at 1.93–2.19 Å, 1 Sb at 1.98 Å
O ×1 at 0.7002 0.8303 0.3904; neighbours 1 Li at 1.90 Å, 1 Sb at 1.98 Å, 1 Mn at 1.98 Å, 1 Cu at 2.20 Å
O ×1 at 0.0120 0.5240 0.6859; neighbours 1 Mn at 1.89 Å, 1 Sb at 1.95 Å, 1 Li at 1.98 Å
O ×1 at 0.4678 0.5323 0.6693; neighbours 1 Sb at 1.98 Å, 1 Mn at 1.99 Å, 1 Li at 2.04 Å, 1 Cu at 2.16 Å
O ×1 at 0.8528 0.7335 0.8995; neighbours 2 Sb at 1.97 Å, 1 Li at 2.13 Å
O ×1 at 0.1578 0.2878 0.3931; neighbours 1 Li at 1.87 Å, 2 Mn at 1.96 Å, 1 Cu at 1.98 Å
O ×1 at 0.5315 0.4777 0.1490; neighbours 1 Cu at 1.95 Å, 1 Li at 1.96 Å, 1 Sb at 1.98 Å, 1 Mn at 2.26 Å
O ×1 at 0.9590 0.4416 0.1631; neighbours 1 Sb at 2.01 Å, 1 Mn at 2.03 Å, 1 Li at 2.04 Å, 1 Cu at 2.06 Å
O ×1 at 0.6614 0.3414 0.3973; neighbours 2 Mn at 1.94–2.17 Å, 1 Li at 1.95 Å, 1 Sb at 2.00 Å
O ×1 at 0.3142 0.1840 0.8892; neighbours 1 Li at 1.97 Å, 1 Sb at 1.98 Å, 1 Mn at 1.98 Å, 1 Cu at 2.13 Å
O ×1 at 0.5180 0.0116 0.1820; neighbours 2 Mn at 1.87–1.89 Å, 1 Li at 1.91 Å, 1 Cu at 2.35 Å
O ×1 at 0.8411 0.1797 0.8909; neighbours 1 Li at 1.94 Å, 1 Sb at 1.98 Å, 1 Mn at 2.01 Å, 1 Cu at 2.04 Å
Volume 302.4 Å³ per formula unit, formation energy -49.35 eV per formula unit